## Crystal structures (calculated, ±0.05 eV per atom)

MgCe2Al
Space group Fm-3m (No. 225), 16 atoms in the conventional cell
Cell: a = 7.578 Å
Ce ×8 at 0.2500 0.2500 0.7500; neighbours 4 Al at 3.28 Å, 4 Mg at 3.28 Å, 6 Ce at 3.79 Å
Mg ×4 at 0.0000 0.0000 0.0000; neighbours 8 Ce at 3.28 Å
Al ×4 at 0.5000 0.0000 0.0000; neighbours 8 Ce at 3.28 Å
Volume 108.8 Å³ per formula unit, formation energy -1.11 eV per formula unit

Mg6CeAl
Space group Pm (No. 6), 8 atoms in the conventional cell
Cell: a = 6.204 Å, b = 4.941 Å, c = 6.506 Å, β = 106.88 °
Ce ×1 at 0.6234 0.5000 0.3941; neighbours 2 Al at 3.08–3.26 Å, 12 Mg at 3.27–4.05 Å, 2 Ce at 4.94 Å
Mg ×1 at 0.1690 0.5000 0.8032; neighbours 8 Mg at 3.03–3.25 Å, 1 Al at 3.25 Å, 2 Ce at 3.65–4.05 Å
Mg ×1 at 0.6898 0.5000 0.9113; neighbours 1 Al at 3.01 Å, 6 Mg at 3.10–3.25 Å, 2 Ce at 3.27–3.28 Å
Mg ×1 at 0.3321 0.0000 0.0938; neighbours 7 Mg at 3.10–3.29 Å, 2 Ce at 3.34 Å
Mg ×1 at 0.8598 0.0000 0.2078; neighbours 2 Al at 2.87 Å, 7 Mg at 3.12–3.30 Å, 2 Ce at 3.28 Å
Mg ×1 at 0.3445 0.0000 0.5910; neighbours 7 Mg at 3.15–3.30 Å, 2 Al at 3.23 Å, 2 Ce at 3.47 Å
Mg ×1 at 0.8748 0.0000 0.7087; neighbours 9 Mg at 3.03–3.28 Å, 2 Ce at 3.30 Å
Al ×1 at 0.1067 0.5000 0.2903; neighbours 6 Mg at 2.87–3.25 Å, 2 Ce at 3.08–3.26 Å
Volume 190.9 Å³ per formula unit, formation energy -0.46 eV per formula unit